# Crystal structures (calculated, machine-learned potential, ±0.05 eV per atom)

### RbH5As2O8
Space group Pbca (No. 61), 128 atoms in the conventional cell
Cell: a = 7.885 Å, b = 9.799 Å, c = 20.091 Å
Rb ×8 at 0.2918 0.4258 0.6098; neighbours 10 O at 2.83–3.76 Å
As ×8 at 0.3101 0.2028 0.4576; neighbours 4 O at 1.65–1.73 Å
As ×8 at 0.2100 0.6269 0.7746; neighbours 4 O at 1.65–1.71 Å
H ×8 at 0.5100 0.1502 0.5350; neighbours 1 O at 1.00 Å
H ×8 at 0.4682 0.3043 0.3564; neighbours 1 O at 1.06 Å
H ×8 at 0.1980 0.9923 0.4477; neighbours 1 O at 1.00 Å
H ×8 at 0.2309 0.3941 0.7884; neighbours 1 O at 1.00 Å
H ×8 at 0.0294 0.6912 0.6935; neighbours 1 O at 1.01 Å
O ×8 at 0.3828 0.1520 0.5347; neighbours 1 H at 1.00 Å, 1 As at 1.73 Å, 2 Rb at 3.01–3.16 Å
O ×8 at 0.4698 0.1983 0.4043; neighbours 1 As at 1.65 Å, 1 Rb at 2.83 Å
O ×8 at 0.1520 0.0871 0.4415; neighbours 1 H at 1.00 Å, 1 As at 1.72 Å, 2 Rb at 3.02–3.76 Å
O ×8 at 0.2140 0.3521 0.4653; neighbours 1 As at 1.65 Å, 1 Rb at 3.05 Å
O ×8 at 0.3009 0.4701 0.7698; neighbours 1 H at 1.00 Å, 1 As at 1.70 Å, 1 Rb at 3.24 Å
O ×8 at 0.0304 0.6169 0.8205; neighbours 1 H at 1.06 Å, 1 As at 1.69 Å, 1 Rb at 3.00 Å
O ×8 at 0.3437 0.7405 0.8044; neighbours 1 As at 1.65 Å
O ×8 at 0.1530 0.6638 0.6946; neighbours 1 H at 1.01 Å, 1 As at 1.71 Å, 2 Rb at 3.09–3.11 Å
Volume 194.0 Å³ per formula unit, formation energy -22.47 eV per formula unit

---

### RbH3As4O12
Space group P1 (No. 1), 20 atoms in the conventional cell
Cell: a = 5.146 Å, b = 6.998 Å, c = 7.742 Å, α = 63.20 °, β = 80.00 °, γ = 84.62 °
Rb ×1 at 0.0049 0.9920 0.0022; neighbours 12 O at 2.90–3.65 Å
As ×1 at 0.8414 0.6842 0.6788; neighbours 4 O at 1.68 Å
As ×1 at 0.1522 0.3290 0.3113; neighbours 4 O at 1.63–1.71 Å
As ×1 at 0.4003 0.8811 0.4303; neighbours 6 O at 1.75–1.92 Å, 1 As at 2.72 Å
As ×1 at 0.5964 0.1275 0.5659; neighbours 6 O at 1.75–1.88 Å, 1 As at 2.72 Å
H ×1 at 0.4973 0.6554 0.2908; neighbours 1 O at 0.98 Å
H ×1 at 0.5010 0.3467 0.7106; neighbours 1 O at 0.98 Å
H ×1 at 0.9730 0.4937 0.9770; neighbours 1 O at 1.03 Å
O ×1 at 0.8853 0.4608 0.8832; neighbours 1 H at 1.03 Å, 1 As at 1.68 Å, 1 Rb at 3.01 Å
O ×1 at 0.0982 0.5403 0.1112; neighbours 1 As at 1.63 Å, 1 Rb at 2.90 Å
O ×1 at 0.7735 0.8890 0.7386; neighbours 2 As at 1.68–1.88 Å, 1 Rb at 2.90 Å
O ×1 at 0.2247 0.1134 0.2630; neighbours 2 As at 1.71–1.84 Å, 1 Rb at 2.93 Å
O ×1 at 0.5803 0.6324 0.6019; neighbours 2 As at 1.69–1.92 Å
O ×1 at 0.4184 0.3687 0.3959; neighbours 2 As at 1.71–1.88 Å
O ×1 at 0.3116 0.9631 0.6226; neighbours 2 As at 1.80–1.82 Å, 1 Rb at 3.17 Å
O ×1 at 0.6912 0.0363 0.3786; neighbours 2 As at 1.81 Å, 1 Rb at 3.21 Å
O ×1 at 0.1105 0.7117 0.5096; neighbours 2 As at 1.69–1.83 Å, 1 Rb at 3.63 Å
O ×1 at 0.8909 0.2863 0.4937; neighbours 2 As at 1.71–1.82 Å, 1 Rb at 3.65 Å
O ×1 at 0.4995 0.8110 0.2387; neighbours 1 H at 0.98 Å, 1 As at 1.75 Å, 2 Rb at 2.93–3.22 Å
O ×1 at 0.4964 0.1915 0.7612; neighbours 1 H at 0.98 Å, 1 As at 1.75 Å, 2 Rb at 2.92–3.31 Å
Volume 245.0 Å³ per formula unit, formation energy -28.93 eV per formula unit